CoMnSe2 polymorphs (computed, ±7 meV/atom)

A) R-3m, 75.0 Å³ per formula unit, energy above the lowest 40 meV/atom; a = 3.759 Å, c = 18.383 Å
   Mn (0.667, 0.333, 0.833): 6 Se at 2.70 Å
   Co (0.333, 0.667, 0.667): 6 Se at 2.62 Å
   Se (0.000, 0.000, 0.746): 3 Co at 2.62 Å, 3 Mn at 2.70 Å
B) P-3m1, 69.7 Å³ per formula unit, energy above the lowest 0 meV/atom; a = 3.731 Å, c = 5.779 Å
   Mn (0.000, 0.000, 0.000): 6 Se at 2.67 Å
   Co (0.000, 0.000, 0.500): 6 Se at 2.52 Å
   Se (0.333, 0.667, 0.273): 3 Co at 2.52 Å, 3 Mn at 2.67 Å

* * *

Co3Se4 polymorphs (±1.1 kcal/mol)

a) C2/m, 111.8 Å³ per formula unit, relative energy 0.0 kcal/mol
   Co: 6 Se at 2.34–2.49 Å
   Co: 6 Se at 2.42 Å
   Se: 5 Co at 2.42–2.49 Å
   Se: 4 Co at 2.34–2.42 Å

b) Fd-3m, 120.0 Å³ per formula unit, relative energy 2.3 kcal/mol
   Co: 4 Se at 2.30 Å
   Co: 6 Se at 2.38 Å
   Se: 4 Co at 2.30–2.38 Å